## Crystal structure (computed, ±0.05 eV/atom)

K3Pr
Space group I4/mmm (No. 139), 8 atoms in the conventional cell
Cell: a = 5.877 Å, c = 13.048 Å
K ×4 at 0.5000 0.0000 0.7500; neighbours 8 K at 4.16–4.39 Å, 4 Pr at 4.39 Å
K ×2 at 0.0000 0.0000 0.5000; neighbours 4 Pr at 4.16 Å, 8 K at 4.39 Å
Pr ×2 at 0.0000 0.0000 0.0000; neighbours 12 K at 4.16–4.39 Å
Volume 225.3 Å³ per formula unit, formation energy 0.565 eV/atom

## Crystal structure (±0.03 eV/atom)

### Cu6NbO8
Space group Fm-3m (No. 225), 60 atoms in the conventional cell
Cell: a = 9.126 Å
Nb ×4 at 0.0000 0.5000 0.5000; neighbours 8 O at 2.15 Å
Cu ×24 at 0.7500 0.0000 0.7500; neighbours 4 O at 1.93 Å
O ×32 at 0.8641 0.8641 0.8641; neighbours 3 Cu at 1.93 Å, 1 Nb at 2.15 Å
Volume 190.0 Å³ per formula unit, formation energy −1.138 eV/atom